Relaxed crystal structure (computed, machine-learned potential, ±3 kJ/mol per atom)

HfO2
Space group P1 (No. 1), 102 atoms in the conventional cell
Cell: a = 10.164 Å, b = 11.207 Å, c = 11.406 Å, α = 90.56 °, β = 92.22 °, γ = 90.97 °
Hf: neighbours 5 to 8 O at 1.89–2.99 Å
O: neighbours 2 to 4 Hf at 1.89–2.99 Å
Volume 38.2 Å³ per formula unit, formation energy -1048 kJ/mol


Relaxed crystal structures (±0.7 kcal/mol per atom)

### YHfPS2O12
Space group Cc (No. 9), 204 atoms in the conventional cell
Cell: a = 15.582 Å, b = 8.999 Å, c = 22.920 Å, β = 90.16 °
Y ×4; neighbours 6 O at 2.14–2.25 Å
Y ×4; neighbours 6 O at 2.10–2.29 Å
Y ×4; neighbours 6 O at 2.12–2.29 Å
Hf ×4; neighbours 6 O at 2.00–2.12 Å
Hf ×4; neighbours 6 O at 2.00–2.11 Å
Hf ×4; neighbours 6 O at 1.96–2.17 Å
P ×4; neighbours 4 O at 1.50–1.55 Å
P ×4; neighbours 4 O at 1.50–1.55 Å
P ×4; neighbours 4 O at 1.50–1.56 Å
S ×4; neighbours 4 O at 1.45–1.48 Å
S ×4; neighbours 4 O at 1.44–1.48 Å
S ×4; neighbours 4 O at 1.44–1.48 Å
S ×4; neighbours 4 O at 1.45–1.48 Å
S ×4; neighbours 4 O at 1.45–1.48 Å
S ×4; neighbours 4 O at 1.44–1.48 Å
O ×4; neighbours 1 S at 1.45 Å, 1 Y at 2.25 Å
O ×4; neighbours 1 P at 1.50 Å, 1 Y at 2.14 Å
O ×4; neighbours 1 S at 1.44 Å, 1 Y at 2.25 Å
O ×4; neighbours 1 S at 1.48 Å, 1 Hf at 2.12 Å
O ×4; neighbours 1 S at 1.48 Å, 1 Hf at 2.11 Å
O ×4; neighbours 1 P at 1.55 Å, 1 Hf at 2.01 Å
O ×4; neighbours 1 P at 1.50 Å, 1 Y at 2.10 Å
O ×4; neighbours 1 S at 1.44 Å, 1 Y at 2.29 Å
O ×4; neighbours 1 S at 1.45 Å, 1 Y at 2.27 Å
O ×4; neighbours 1 P at 1.55 Å, 1 Hf at 2.01 Å
O ×4; neighbours 1 S at 1.48 Å, 1 Hf at 2.11 Å
O ×4; neighbours 1 S at 1.48 Å, 1 Hf at 2.10 Å
O ×4; neighbours 1 S at 1.45 Å, 1 Y at 2.24 Å
O ×4; neighbours 1 P at 1.50 Å, 1 Y at 2.12 Å
O ×4; neighbours 1 S at 1.44 Å, 1 Y at 2.29 Å
O ×4; neighbours 1 S at 1.47 Å, 1 Hf at 2.17 Å
O ×4; neighbours 1 S at 1.48 Å, 1 Hf at 2.11 Å
O ×4; neighbours 1 P at 1.56 Å, 1 Hf at 1.97 Å
O ×4; neighbours 1 S at 1.45 Å, 1 Y at 2.22 Å
O ×4; neighbours 1 S at 1.45 Å, 1 Y at 2.25 Å
O ×4; neighbours 1 P at 1.51 Å, 1 Y at 2.15 Å
O ×4; neighbours 1 P at 1.54 Å, 1 Hf at 2.00 Å
O ×4; neighbours 1 S at 1.48 Å, 1 Hf at 2.08 Å
O ×4; neighbours 1 S at 1.48 Å, 1 Hf at 2.08 Å
O ×4; neighbours 1 S at 1.45 Å, 1 Y at 2.24 Å
O ×4; neighbours 1 S at 1.45 Å, 1 Y at 2.26 Å
O ×4; neighbours 1 P at 1.51 Å, 1 Y at 2.13 Å
O ×4; neighbours 1 S at 1.48 Å, 1 Hf at 2.08 Å
O ×4; neighbours 1 P at 1.54 Å, 1 Hf at 2.00 Å
O ×4; neighbours 1 S at 1.48 Å, 1 Hf at 2.08 Å
O ×4; neighbours 1 P at 1.51 Å, 1 Y at 2.12 Å
O ×4; neighbours 1 S at 1.45 Å, 1 Y at 2.24 Å
O ×4; neighbours 1 S at 1.45 Å, 1 Y at 2.28 Å
O ×4; neighbours 1 S at 1.47 Å, 1 Hf at 2.14 Å
O ×4; neighbours 1 P at 1.55 Å, 1 Hf at 1.96 Å
O ×4; neighbours 1 S at 1.48 Å, 1 Hf at 2.08 Å
Volume 267.8 Å³ per formula unit, formation energy -1019 kcal/mol

### ZnHf3P2S4O24
Space group P1 (No. 1), 102 atoms in the conventional cell
Cell: a = 8.670 Å, b = 8.686 Å, c = 22.604 Å, α = 90.07 °, β = 90.26 °, γ = 119.86 °
Hf: neighbours 6 O at 1.96–2.16 Å
Zn: neighbours 6 O at 1.94–2.16 Å
P: neighbours 4 O at 1.48–1.55 Å
S: neighbours 4 O at 1.43–1.51 Å
O: neighbours 0 to 1 S at 1.43–1.51 Å, 0 to 1 Zn at 1.94–2.16 Å, 0 to 1 Hf at 1.96–2.16 Å, 0 to 1 P at 1.48–1.55 Å
Volume 492.1 Å³ per formula unit, formation energy -1890 kcal/mol

### HfZrP2SO12
Space group P1 (No. 1), 102 atoms in the conventional cell
Cell: a = 8.837 Å, b = 8.860 Å, c = 22.598 Å, α = 89.61 °, β = 89.98 °, γ = 60.11 °
Hf: neighbours 6 O at 1.98–2.19 Å
Zr: neighbours 6 O at 1.99–2.21 Å
P: neighbours 4 O at 1.52 Å
S: neighbours 4 O at 1.45–1.47 Å
O: neighbours 0 to 1 P at 1.52 Å, 0 to 1 Zr at 1.99–2.21 Å, 0 to 1 S at 1.45–1.47 Å, 0 to 1 Hf at 1.98–2.19 Å
Volume 255.6 Å³ per formula unit, formation energy -1102 kcal/mol